Crystal structures (computed, machine-learned potential, ±1.2 kcal/mol per atom)

Al2H4Si2O9
Space group P1 (No. 1), 17 atoms in the conventional cell
Cell: a = 5.139 Å, b = 5.140 Å, c = 7.340 Å, α = 74.96 °, β = 84.07 °, γ = 60.22 °
Al ×1 at 0.9865 0.1460 0.4585; neighbours 6 O at 1.84–2.00 Å
Al ×1 at 0.6576 0.8166 0.4565; neighbours 6 O at 1.85–2.00 Å
Si ×1 at 0.6731 0.6066 0.0714; neighbours 4 O at 1.60–1.62 Å
Si ×1 at 0.3301 0.2637 0.0732; neighbours 4 O at 1.60–1.62 Å
H ×1 at 0.1229 0.7333 0.3080; neighbours 1 O at 0.96 Å
H ×1 at 0.3385 0.7080 0.7153; neighbours 1 O at 0.96 Å
H ×1 at 0.0042 0.3901 0.7135; neighbours 1 O at 0.96 Å
H ×1 at 0.6277 0.0807 0.7105; neighbours 1 O at 0.96 Å
O ×1 at 0.7036 0.5367 0.2961; neighbours 1 Si at 1.60 Å, 2 Al at 1.95–2.00 Å
O ×1 at 0.3226 0.1558 0.2975; neighbours 1 Si at 1.60 Å, 2 Al at 1.93–2.00 Å
O ×1 at 0.9962 0.4394 0.9776; neighbours 2 Si at 1.62 Å
O ×1 at 0.4574 0.5033 0.0018; neighbours 2 Si at 1.62 Å
O ×1 at 0.5279 0.9747 0.9779; neighbours 2 Si at 1.62 Å
O ×1 at 0.9360 0.9209 0.3057; neighbours 1 H at 0.96 Å, 2 Al at 1.92 Å
O ×1 at 0.3299 0.8143 0.5859; neighbours 1 H at 0.96 Å, 2 Al at 1.85 Å
O ×1 at 0.9431 0.4301 0.5856; neighbours 1 H at 0.96 Å, 2 Al at 1.84 Å
O ×1 at 0.7116 0.0449 0.5910; neighbours 1 H at 0.96 Å, 2 Al at 1.84 Å
Volume 162.4 Å³ per formula unit, formation energy -1004 kcal/mol

ReSbO3
Space group Pm-3m (No. 221), 5 atoms in the conventional cell
Cell: a = 3.960 Å
Re ×1 at 0.0000 0.0000 0.0000; neighbours 6 O at 1.98 Å, 8 Sb at 3.43 Å
Sb ×1 at 0.5000 0.5000 0.5000; neighbours 8 Re at 3.43 Å
O ×3 at 0.0000 0.0000 0.5000; neighbours 2 Re at 1.98 Å
Volume 62.1 Å³ per formula unit, formation energy -89 kcal/mol

Ca4GaNbO8
Space group P2_1/c (No. 14), 56 atoms in the conventional cell
Cell: a = 11.159 Å, b = 5.568 Å, c = 14.054 Å, β = 121.78 °
Ca ×4 at 0.5667 0.7451 0.0976; neighbours 8 O at 2.39–3.01 Å
Ca ×4 at 0.1083 0.2733 0.4303; neighbours 6 O at 2.27–2.68 Å
Ca ×4 at 0.2564 0.7702 0.1223; neighbours 8 O at 2.26–3.02 Å
Ca ×4 at 0.2098 0.7310 0.8592; neighbours 6 O at 2.22–2.47 Å
Nb ×4 at 0.4241 0.2510 0.6316; neighbours 6 O at 1.87–2.11 Å
Ga ×4 at 0.1102 0.2112 0.6707; neighbours 4 O at 1.82–1.89 Å
O ×4 at 0.0689 0.6833 0.4308; neighbours 1 Ga at 1.84 Å, 3 Ca at 2.32–2.40 Å
O ×4 at 0.5912 0.3256 0.1381; neighbours 1 Nb at 1.87 Å, 4 Ca at 2.22–2.88 Å
O ×4 at 0.2352 0.3137 0.6267; neighbours 1 Ga at 1.89 Å, 1 Nb at 2.10 Å, 2 Ca at 2.33–2.36 Å
O ×4 at 0.8198 0.6752 0.1886; neighbours 1 Ga at 1.82 Å, 3 Ca at 2.27–2.44 Å
O ×4 at 0.8871 0.1214 0.3237; neighbours 1 Ga at 1.85 Å, 3 Ca at 2.26–2.35 Å
O ×4 at 0.5106 0.5706 0.7242; neighbours 2 Nb at 2.02–2.11 Å, 3 Ca at 2.40–3.02 Å
O ×4 at 0.6668 0.4847 0.9645; neighbours 1 Nb at 1.90 Å, 5 Ca at 2.31–3.01 Å
O ×4 at 0.3566 0.4728 0.5068; neighbours 1 Nb at 1.94 Å, 5 Ca at 2.41–2.80 Å
Volume 185.6 Å³ per formula unit, formation energy -999 kcal/mol


Crystal structure (±0.03 eV per atom)

Li6MnV3P6O24
Space group P1 (No. 1), 80 atoms in the conventional cell
Cell: a = 8.403 Å, b = 8.523 Å, c = 12.179 Å, α = 90.90 °, β = 91.79 °, γ = 90.33 °
Li: neighbours 3 to 6 O at 1.94–2.49 Å
Mn: neighbours 6 O at 1.88–2.18 Å
V: neighbours 6 O at 1.90–2.07 Å
P: neighbours 4 O at 1.50–1.57 Å
O: neighbours 1 P at 1.50–1.57 Å, 0 to 1 V at 1.90–2.07 Å, 0 to 3 Li at 1.94–2.49 Å, 0 to 1 Mn at 1.88–2.18 Å
Volume 435.8 Å³ per formula unit, formation energy -102.84 eV per formula unit